## Crystal structures (computed, machine-learned potential, ±0.03 eV/atom)

### Li3CrF6
Space group C2/c (No. 15), 120 atoms in the conventional cell
Cell: a = 14.187 Å, b = 8.538 Å, c = 9.908 Å, β = 95.43 °
Li ×8; neighbours 5 F at 1.87–2.32 Å
Li ×8; neighbours 5 F at 1.83–2.16 Å
Li ×8; neighbours 6 F at 1.87–2.34 Å
Li ×8; neighbours 4 F at 1.82–1.86 Å
Li ×4; neighbours 6 F at 1.96–2.07 Å
Cr ×8; neighbours 6 F at 1.89–1.92 Å
Cr ×4; neighbours 6 F at 1.89–1.91 Å
F ×8; neighbours 2 Li at 1.83–1.88 Å, 1 Cr at 1.89 Å
F ×8; neighbours 3 Li at 1.82–2.20 Å, 1 Cr at 1.92 Å
F ×8; neighbours 1 Cr at 1.91 Å, 3 Li at 1.96–2.16 Å
F ×8; neighbours 3 Li at 1.85–2.03 Å, 1 Cr at 1.91 Å
F ×8; neighbours 1 Cr at 1.91 Å, 3 Li at 1.92–2.34 Å
F ×8; neighbours 2 Li at 1.85 Å, 1 Cr at 1.91 Å
F ×8; neighbours 2 Li at 1.87–2.07 Å, 1 Cr at 1.89 Å
F ×8; neighbours 3 Li at 1.87–2.32 Å, 1 Cr at 1.90 Å
F ×8; neighbours 1 Cr at 1.90 Å, 2 Li at 1.90–1.96 Å
Volume 99.6 Å³ per formula unit, formation energy -3.146 eV/atom

### KBS4Cl4O12
Space group Cc (No. 9), 88 atoms in the conventional cell
Cell: a = 7.998 Å, b = 19.936 Å, c = 10.227 Å, β = 110.28 °
K ×4; neighbours 6 O at 2.65–2.76 Å, 2 Cl at 3.64–3.86 Å
B ×4; neighbours 4 O at 1.46 Å
S ×4; neighbours 3 O at 1.42–1.54 Å, 1 Cl at 1.99 Å
S ×4; neighbours 3 O at 1.42–1.53 Å, 1 Cl at 1.99 Å
S ×4; neighbours 3 O at 1.42–1.53 Å, 1 Cl at 2.01 Å
S ×4; neighbours 3 O at 1.42–1.53 Å, 1 Cl at 1.99 Å
Cl ×4; neighbours 1 S at 2.01 Å, 1 K at 3.64 Å
Cl ×4; neighbours 1 S at 1.99 Å, 1 K at 3.86 Å
Cl ×4; neighbours 1 S at 1.99 Å
Cl ×4; neighbours 1 S at 1.99 Å
O ×4; neighbours 1 S at 1.42 Å, 1 K at 2.65 Å
O ×4; neighbours 1 B at 1.47 Å, 1 S at 1.53 Å
O ×4; neighbours 1 S at 1.42 Å, 1 K at 2.76 Å
O ×4; neighbours 1 B at 1.47 Å, 1 S at 1.53 Å
O ×4; neighbours 1 S at 1.42 Å, 1 K at 2.66 Å
O ×4; neighbours 1 B at 1.46 Å, 1 S at 1.54 Å
O ×4; neighbours 1 S at 1.42 Å, 1 K at 2.70 Å
O ×4; neighbours 1 S at 1.42 Å
O ×4; neighbours 1 B at 1.47 Å, 1 S at 1.53 Å
O ×4; neighbours 1 S at 1.42 Å, 1 K at 2.67 Å
O ×4; neighbours 1 S at 1.42 Å
O ×4; neighbours 1 S at 1.42 Å, 1 K at 2.73 Å
Volume 382.4 Å³ per formula unit, formation energy -1.428 eV/atom

### NaGaSnP2SO12
Space group Cc (No. 9), 72 atoms in the conventional cell
Cell: a = 14.725 Å, b = 8.496 Å, c = 8.856 Å, β = 124.59 °
Na ×4; neighbours 6 O at 2.34–2.61 Å
Ga ×4; neighbours 6 O at 1.86–2.11 Å
Sn ×4; neighbours 6 O at 1.97–2.05 Å
P ×4; neighbours 4 O at 1.51–1.54 Å
P ×4; neighbours 4 O at 1.51–1.54 Å
S ×4; neighbours 4 O at 1.44–1.48 Å
O ×4; neighbours 1 P at 1.53 Å, 1 Sn at 1.97 Å
O ×4; neighbours 1 S at 1.48 Å, 1 Sn at 2.02 Å
O ×4; neighbours 1 P at 1.53 Å, 1 Sn at 1.97 Å
O ×4; neighbours 1 P at 1.51 Å, 1 Ga at 1.86 Å
O ×4; neighbours 1 P at 1.51 Å, 1 Ga at 1.90 Å
O ×4; neighbours 1 S at 1.44 Å, 1 Ga at 2.11 Å
O ×4; neighbours 1 P at 1.54 Å, 1 Sn at 2.01 Å, 1 Na at 2.42 Å
O ×4; neighbours 1 P at 1.54 Å, 1 Sn at 2.01 Å, 1 Na at 2.39 Å
O ×4; neighbours 1 S at 1.48 Å, 1 Sn at 2.05 Å, 1 Na at 2.61 Å
O ×4; neighbours 1 P at 1.52 Å, 1 Ga at 1.90 Å, 1 Na at 2.34 Å
O ×4; neighbours 1 S at 1.45 Å, 1 Ga at 2.11 Å, 1 Na at 2.48 Å
O ×4; neighbours 1 P at 1.52 Å, 1 Ga at 1.93 Å, 1 Na at 2.34 Å
Volume 228.0 Å³ per formula unit, formation energy -2.206 eV/atom


## Crystal structures (±0.05 eV/atom)

### PrAlGe
Space group I4_1md (No. 109), 12 atoms in the conventional cell
Cell: a = 4.246 Å, c = 14.638 Å
Pr ×4 at 0.0000 0.0000 0.1664
Al ×4 at 0.5000 0.5000 0.0829
Ge ×4 at 0.5000 0.0000 0.4991
Volume 66.0 Å³ per formula unit, formation energy -0.799 eV/atom
Same arrangement of atoms: PrGaSi, PrAgSi, PrIrP, ErAlSi

### RbCd4As3
Space group R-3m (No. 166), 24 atoms in the conventional cell
Cell: a = 4.464 Å, c = 36.732 Å
Rb ×3 at 0.3333 0.6667 0.1667
Cd ×6 at 0.6667 0.3333 0.2470
Cd ×6 at 0.6667 0.3333 0.0310
As ×6 at 0.6667 0.3333 0.1029
As ×3 at 0.0000 0.0000 0.0000
Volume 211.3 Å³ per formula unit, formation energy -0.303 eV/atom
Same arrangement of atoms: KCd4As3